## Crystal structures (calculated, ±1.2 kcal/mol per atom)

DyWC2
Space group Pnma (No. 62), 16 atoms in the conventional cell
Cell: a = 5.680 Å, b = 3.340 Å, c = 10.768 Å
Dy ×4 at 0.0865 0.2500 0.3629; neighbours 7 C at 2.44–2.56 Å, 7 W at 3.19–3.36 Å, 6 Dy at 3.34–3.74 Å
W ×4 at 0.4035 0.2500 0.6101; neighbours 5 C at 2.02–2.27 Å, 4 W at 3.10–3.34 Å, 7 Dy at 3.19–3.36 Å
C ×4 at 0.1609 0.2500 0.7468; neighbours 2 W at 2.02–2.12 Å, 4 Dy at 2.48–2.53 Å
C ×4 at 0.7261 0.2500 0.4861; neighbours 3 W at 2.10–2.27 Å, 3 Dy at 2.44–2.56 Å
Volume 51.1 Å³ per formula unit, formation energy -36 kcal/mol

Cu2TiO3
Space group C2/c (No. 15), 48 atoms in the conventional cell
Cell: a = 16.057 Å, b = 7.156 Å, c = 4.893 Å, β = 99.61 °
Ti ×8 at 0.0806 0.3670 0.9976; neighbours 6 O at 1.84–2.16 Å
Cu ×8 at 0.2559 0.6197 0.2556; neighbours 2 O at 1.83 Å
Cu ×8 at 0.0807 0.9015 0.0230; neighbours 3 O at 2.00–2.13 Å
O ×8 at 0.1302 0.1620 0.1854; neighbours 3 Cu at 1.83–2.13 Å, 1 Ti at 1.84 Å
O ×8 at 0.1425 0.4253 0.7151; neighbours 1 Cu at 1.83 Å, 2 Ti at 1.88–1.99 Å
O ×4 at 0.0000 0.2086 0.7500; neighbours 2 Ti at 1.98 Å, 2 Cu at 2.00 Å
O ×4 at 0.5000 0.0670 0.7500; neighbours 4 Ti at 1.99–2.16 Å
Volume 69.3 Å³ per formula unit, formation energy -258 kcal/mol